Crystal structures (calculated, ±1.5 kcal/mol per atom)

### U3Cu4Ge4
Space group Immm (No. 71), 22 atoms in the conventional cell
Cell: a = 4.275 Å, b = 6.540 Å, c = 13.839 Å
U ×4 at 0.5000 0.0000 0.8714
U ×2 at 0.5000 0.5000 0.0000
Cu ×8 at 0.5000 0.1888 0.6685
Ge ×4 at 0.5000 0.5000 0.7847
Ge ×4 at 0.5000 0.3058 0.5000
Volume 193.5 Å³ per formula unit, formation energy -104 kcal/mol

---

### Y2CuGe6
Space group Cm (No. 8), 18 atoms in the conventional cell
Cell: a = 21.127 Å, b = 3.964 Å, c = 4.127 Å, β = 90.58 °
Y ×2 at 0.5028 0.5000 0.9858
Y ×2 at 0.6674 0.0000 0.9920
Cu ×2 at 0.7245 0.5000 0.4618
Ge ×2 at 0.7840 0.5000 0.9816
Ge ×2 at 0.8998 0.5000 0.0597
Ge ×2 at 0.5420 0.0000 0.4871
Ge ×2 at 0.6153 0.5000 0.4938
Ge ×2 at 0.9005 0.0000 0.4806
Ge ×2 at 0.7852 0.0000 0.5576
Volume 172.8 Å³ per formula unit, formation energy -97 kcal/mol

---

### YCu2Ge2
Space group I4/mmm (No. 139), 10 atoms in the conventional cell
Cell: a = 4.011 Å, c = 10.266 Å
Y ×2 at 0.5000 0.5000 0.5000
Cu ×4 at 0.0000 0.5000 0.2500
Ge ×4 at 0.5000 0.5000 0.1187
Volume 82.6 Å³ per formula unit, formation energy -67 kcal/mol

---

Crystal structures (±5 kJ/mol per atom)

YCuGe
Space group P-3m1 (No. 164), 6 atoms in the conventional cell
Cell: a = 4.292 Å, c = 7.323 Å
Y ×2 at 0.0000 0.0000 0.2399; neighbours 6 Cu at 3.01–3.06 Å, 6 Ge at 3.01–3.25 Å, 8 Y at 3.51–4.29 Å
Cu ×2 at 0.3333 0.6667 0.0064; neighbours 3 Cu at 2.48 Å, 6 Y at 3.01–3.06 Å
Ge ×2 at 0.6667 0.3333 0.5265; neighbours 3 Ge at 2.51 Å, 6 Y at 3.01–3.25 Å
Volume 58.4 Å³ per formula unit, formation energy -111 kJ/mol
Same arrangement of atoms: TbCuGe, ErCuGe, DyCuGe, EuZnGe

Y3Cu4Ge4
Space group Immm (No. 71), 22 atoms in the conventional cell
Cell: a = 4.162 Å, b = 6.612 Å, c = 13.829 Å
Y ×2 at 0.0000 0.5000 0.0000; neighbours 6 Ge at 2.92–3.00 Å, 8 Cu at 3.37 Å, 6 Y at 3.76–4.16 Å
Y ×4 at 0.0000 0.0000 0.8699; neighbours 8 Ge at 2.97–3.52 Å, 6 Cu at 2.97–3.04 Å, 5 Y at 3.60–4.16 Å
Cu ×8 at 0.0000 0.8103 0.6693; neighbours 4 Ge at 2.47–2.59 Å, 3 Cu at 2.51–3.16 Å, 5 Y at 2.97–3.37 Å
Ge ×4 at 0.0000 0.5000 0.7833; neighbours 6 Cu at 2.52–2.59 Å, 5 Y at 2.97–3.52 Å
Ge ×4 at 0.5000 0.8088 0.0000; neighbours 2 Cu at 2.47 Å, 1 Ge at 2.53 Å, 6 Y at 2.92–3.03 Å
Volume 190.3 Å³ per formula unit, formation energy -772 kJ/mol